# Average voltages against Li, lowest structures at 0 K (computed, from a machine-learned potential)

- Ni3Ti2O10: step Li4Ni3Ti2O10 to Li5Ni3Ti2O10, Li per unit of it 4 to 5, voltage against Li metal 4.10 V, ± 0.18 V
- Ni4MnO10: step Li4Ni4MnO10 to Li5Ni4MnO10, Li per unit of it 4 to 5, voltage against Li metal 3.60 V, ± 0.18 V
- Ni5O9: step Li2Ni5O9 to Li4Ni5O9, Li per unit of it 2 to 4, voltage against Li metal 3.67 V, ± 0.13 V
- Ni5Ti2O12: step Li4Ni5Ti2O12 to Li5Ni5Ti2O12, Li per unit of it 4 to 5, voltage against Li metal 4.05 V, ± 0.2 V
- Ni6O7: step Ni6O7 to LiNi6O7, Li per unit of it 0 to 1, voltage against Li metal 3.59 V, ± 0.15 V
- Ni6P7O24: step Ni6P7O24 to LiNi6P7O24, Li per unit of it 0 to 1, voltage against Li metal 5.68 V, ± 0.3 V

* * *

{"composition without Li": "Ni9O10", "step": "Ni9O10 to LiNi9O10", "Li per unit of it": "0 to 1", "voltage against Li metal (V)": "3.61", "± (V)": "0.18"}
{"composition without Li": "Ni11O28", "step": "Li12Ni11O28 to Li17Ni11O28", "Li per unit of it": "12 to 17", "voltage against Li metal (V)": "3.71", "± (V)": "0.14"}
{"composition without Li": "Ni13O24", "step": "Li7Ni13O24 to Li11Ni13O24", "Li per unit of it": "7 to 11", "voltage against Li metal (V)": "3.76", "± (V)": "0.14"}
{"composition without Li": "Ni15O28", "step": "Li9Ni15O28 to Li13Ni15O28", "Li per unit of it": "9 to 13", "voltage against Li metal (V)": "3.67", "± (V)": "0.15"}
{"composition without Li": "PdBi2O10", "step": "Li15Pd2Bi4O20 to Li8PdBi2O10", "Li per unit of it": "7.5 to 8", "voltage against Li metal (V)": "4.63", "± (V)": "0.3"}
{"composition without Li": "Pd2BiO4", "step": "Pd2BiO4 to LiPd2BiO4", "Li per unit of it": "0 to 1", "voltage against Li metal (V)": "3.34", "± (V)": "0.13"}

* * *

# Average voltages against Li, lowest structures at 0 K (±0.14 V)

SbO3: step LiSbO3 to Li3SbO3; Li per unit of it 1 to 3; voltage against Li metal 2.00 V. SbP2O7: step SbP2O7 to LiSbP2O7; Li per unit of it 0 to 1; voltage against Li metal 3.73 V. SbP4O12: step SbP4O12 to LiSbP4O12; Li per unit of it 0 to 1; voltage against Li metal 4.94 V. Sb2P3O12: step LiSb2P3O12 to Li3Sb2P3O12; Li per unit of it 1 to 3; voltage against Li metal 3.40 V.

* * *

# Average voltages against Li, lowest structures at 0 K (±0.15 V)

composition without Li: SnP3O9, SnP4O12, SnP4O12, SnP6O18, SnVO4, Sn2P3O10, Sn2P3O12
step: SnP3O9 to LiSnP3O9, SnP4O12 to LiSnP4O12, LiSnP4O12 to Li2SnP4O12, Li2SnP6O18 to Li4SnP6O18, SnVO4 to LiSnVO4, Sn2P3O10 to LiSn2P3O10, LiSn2P3O12 to Li3Sn2P3O12
Li per unit of it: 0 to 1, 0 to 1, 1 to 2, 2 to 4, 0 to 1, 0 to 1, 1 to 3
voltage against Li metal (V): 3.55, 3.31, 3.23, 3.37, 2.64, 3.03, 2.35

* * *

# Average voltages against Li, lowest structures at 0 K (±0.17 V)

composition without Li	step	Li per unit of it	voltage against Li metal (V)
SrCo4La15O32	LiSrCo4La15O32 to Li4SrCo4La15O32	1 to 4	4.33

* * *

composition without Li  step                         Li per unit of it  voltage against Li metal (V)
Sr2MnGaO5               Sr2MnGaO5 to LiSr4Mn2Ga2O10  0 to 0.5           1.34
Sr2Nb3O10               LiSr2Nb3O10 to Li2Sr2Nb3O10  1 to 2             2.14
Sr4Ru3O12               Sr4Ru3O12 to LiSr4Ru3O12     0 to 1             3.58